Relaxed crystal structure (computed, from a machine-learned potential, ±0.9 kcal/mol per atom)

Np3OF12
Space group Cm (No. 8), 64 atoms in the conventional cell
Cell: a = 11.701 Å, b = 11.879 Å, c = 8.379 Å, β = 128.25 °
Np ×2 at 0.8305 0.0000 0.6618; neighbours 1 O at 1.77 Å, 8 F at 2.18–2.97 Å
Np ×2 at 0.1794 0.0000 0.3406; neighbours 1 O at 1.77 Å, 7 F at 2.18–2.30 Å
Np ×4 at 0.4456 0.8322 0.2103; neighbours 9 F at 2.24–2.45 Å
Np ×4 at 0.5832 0.1831 0.8205; neighbours 8 F at 2.18–2.31 Å
O ×2 at 0.1161 0.0000 0.4854; neighbours 1 Np at 1.77 Å
O ×2 at 0.9197 0.0000 0.5514; neighbours 1 Np at 1.77 Å
F ×4 at 0.2347 0.1778 0.8833; neighbours 2 Np at 2.23–2.29 Å
F ×4 at 0.2567 0.1045 0.2102; neighbours 2 Np at 2.18–2.34 Å
F ×4 at 0.4555 0.6670 0.7660; neighbours 2 Np at 2.18–2.29 Å
F ×4 at 0.5128 0.8316 0.0105; neighbours 2 Np at 2.21–2.25 Å
F ×4 at 0.5117 0.7732 0.5107; neighbours 2 Np at 2.24 Å
F ×4 at 0.7932 0.8165 0.1363; neighbours 2 Np at 2.23–2.31 Å
F ×4 at 0.7431 0.8950 0.7766; neighbours 2 Np at 2.18–2.31 Å
F ×4 at 0.5644 0.3290 0.2616; neighbours 2 Np at 2.25–2.30 Å
F ×4 at 0.3608 0.1108 0.5946; neighbours 2 Np at 2.23–2.27 Å
F ×4 at 0.6818 0.8790 0.4081; neighbours 2 Np at 2.24 Å
F ×2 at 0.9986 0.0000 0.0062; neighbours 2 Np at 2.23–2.27 Å
F ×2 at 0.3972 0.0000 0.0601; neighbours 2 Np at 2.24 Å
F ×2 at 0.6080 0.0000 0.8952; neighbours 2 Np at 2.23 Å
F ×2 at 0.5094 0.0000 0.4210; neighbours 3 Np at 2.45–2.97 Å
Volume 228.7 Å³ per formula unit, formation energy −1317 kcal/mol